Crystal structures (computed, from a machine-learned potential, ±0.05 eV per atom)

### LaYFe2As2O2
Space group P4mm (No. 99), 8 atoms in the conventional cell
Cell: a = 3.949 Å, c = 8.438 Å
La ×1 at 0.5000 0.5000 0.1391
Y ×1 at 0.0000 0.0000 0.8622
Fe ×2 at 0.0000 0.5000 0.5073
As ×1 at 0.0000 0.0000 0.3493
As ×1 at 0.5000 0.5000 0.6618
O ×2 at 0.0000 0.5000 0.9865
Volume 131.6 Å³ per formula unit, formation energy -15.86 eV per formula unit

### La3YFe4As4O4
Space group P4mm (No. 99), 16 atoms in the conventional cell
Cell: a = 3.984 Å, c = 17.119 Å
La ×1 at 0.5000 0.5000 0.9291
La ×1 at 0.0000 0.0000 0.0754
La ×1 at 0.0000 0.0000 0.5656
Y ×1 at 0.5000 0.5000 0.4308
Fe ×2 at 0.5000 0.0000 0.2572
Fe ×2 at 0.5000 0.0000 0.7463
As ×1 at 0.5000 0.5000 0.1803
As ×1 at 0.5000 0.5000 0.6688
As ×1 at 0.0000 0.0000 0.3323
As ×1 at 0.0000 0.0000 0.8236
O ×2 at 0.5000 0.0000 0.0021
O ×2 at 0.5000 0.0000 0.4913
Volume 271.7 Å³ per formula unit, formation energy -31.59 eV per formula unit

### Li19Fe20As20
Space group P1 (No. 1), 59 atoms in the conventional cell
Cell: a = 8.332 Å, b = 8.332 Å, c = 13.239 Å, α = 82.77 °, β = 75.42 °, γ = 90.00 °
Li ×1 at 0.5812 0.9167 0.6724
Li ×1 at 0.2150 0.9863 0.8258
Li ×1 at 0.1799 0.7156 0.6724
Li ×1 at 0.3809 0.8152 0.1726
Li ×1 at 0.8211 0.7896 0.8258
Li ×1 at 0.0191 0.8845 0.3278
Li ×1 at 0.9812 0.6154 0.1726
Li ×1 at 0.7822 0.5154 0.6724
Li ×1 at 0.6189 0.6844 0.3278
Li ×1 at 0.4191 0.5846 0.8272
Li ×1 at 0.3809 0.3143 0.6723
Li ×1 at 0.5807 0.4156 0.1726
Li ×1 at 0.2187 0.4844 0.3277
Li ×1 at 0.0182 0.3801 0.8258
Li ×1 at 0.1808 0.2156 0.1731
Li ×1 at 0.6244 0.1834 0.8258
Li ×1 at 0.8189 0.2842 0.3278
Li ×1 at 0.7810 0.0155 0.1725
Li ×1 at 0.4188 0.0846 0.3278
Fe ×1 at 0.6489 0.9494 0.0009
Fe ×1 at 0.2502 0.7501 0.9997
Fe ×1 at 0.4502 0.8504 0.5002
Fe ×1 at 0.9501 0.8491 0.0009
Fe ×1 at 0.1502 0.9498 0.5003
Fe ×1 at 0.8501 0.5500 0.9997
Fe ×1 at 0.0500 0.6500 0.5001
Fe ×1 at 0.5502 0.6499 0.9997
Fe ×1 at 0.7503 0.7497 0.5002
Fe ×1 at 0.4500 0.3500 0.9997
Fe ×1 at 0.6496 0.4496 0.5002
Fe ×1 at 0.3495 0.5502 0.5002
Fe ×1 at 0.1501 0.4502 0.9997
Fe ×1 at 0.0505 0.1503 0.0009
Fe ×1 at 0.2501 0.2502 0.5003
Fe ×1 at 0.7492 0.2506 0.0009
Fe ×1 at 0.9496 0.3501 0.5003
Fe ×1 at 0.8497 0.0496 0.5003
Fe ×1 at 0.5500 0.1500 0.5001
Fe ×1 at 0.3501 0.0501 0.9997
As ×1 at 0.4982 0.8745 0.8794
As ×1 at 0.6982 0.9740 0.3798
As ×1 at 0.0979 0.6741 0.8794
As ×1 at 0.2981 0.7742 0.3799
As ×1 at 0.1019 0.9260 0.1204
As ×1 at 0.9033 0.8288 0.6196
As ×1 at 0.8980 0.5738 0.3799
As ×1 at 0.6986 0.4741 0.8794
As ×1 at 0.7019 0.7259 0.1204
As ×1 at 0.5018 0.6259 0.6204
As ×1 at 0.2983 0.2738 0.8794
As ×1 at 0.4979 0.3741 0.3799
As ×1 at 0.1009 0.4234 0.6196
As ×1 at 0.3018 0.5258 0.1205
As ×1 at 0.8969 0.0735 0.8827
As ×1 at 0.0975 0.1738 0.3811
As ×1 at 0.7049 0.2249 0.6196
As ×1 at 0.9018 0.3260 0.1205
As ×1 at 0.2994 0.0273 0.6196
As ×1 at 0.5017 0.1258 0.1204
Volume 881.9 Å³ per formula unit, formation energy -26.08 eV per formula unit

### LiFeAs
Space group P-3m1 (No. 164), 12 atoms in the conventional cell
Cell: a = 4.047 Å, c = 11.650 Å
Li ×2 at 0.6667 0.3333 0.3629
Li ×2 at 0.0000 0.0000 0.7527
Fe ×1 at 0.0000 0.0000 0.5000
Fe ×2 at 0.6667 0.3333 0.9242
Fe ×1 at 0.0000 0.0000 0.0000
As ×2 at 0.6667 0.3333 0.1325
As ×2 at 0.6667 0.3333 0.5934
Volume 41.3 Å³ per formula unit, formation energy -0.85 eV per formula unit